## Relaxed crystal structures (calculated, machine-learned potential, ±0.07 eV per atom)

SrI2O2
Space group P2_1/c (No. 14), 20 atoms in the conventional cell
Cell: a = 3.944 Å, b = 9.852 Å, c = 13.333 Å, β = 106.87 °
Sr ×4 at 0.6601 0.1832 0.8509
I ×4 at 0.8716 0.5274 0.1396
I ×4 at 0.4532 0.8571 0.9016
O ×4 at 0.2703 0.2321 0.9691
O ×4 at 0.0796 0.0804 0.7661
Volume 123.9 Å³ per formula unit, formation energy -6.57 eV per formula unit

NbCl4
Space group C2/m (No. 12), 20 atoms in the conventional cell
Cell: a = 11.693 Å, b = 6.788 Å, c = 8.103 Å, β = 131.74 °
Nb ×4 at 0.0000 0.7792 0.5000
Cl ×4 at 0.6898 0.0000 0.6596
Cl ×4 at 0.2836 0.5000 0.3185
Cl ×8 at 0.4705 0.7439 0.1912
Volume 120.0 Å³ per formula unit, formation energy -7.31 eV per formula unit

CsBi
Space group P2_1/c (No. 14), 32 atoms in the conventional cell
Cell: a = 15.015 Å, b = 7.602 Å, c = 14.241 Å, β = 112.58 °
Cs ×4 at 0.1204 0.3689 0.6354
Cs ×4 at 0.3937 0.2022 0.5322
Cs ×4 at 0.6572 0.4286 0.6851
Cs ×4 at 0.8456 0.1304 0.5523
Bi ×4 at 0.0692 0.8531 0.6828
Bi ×4 at 0.1047 0.1150 0.8579
Bi ×4 at 0.3984 0.4391 0.7709
Bi ×4 at 0.5748 0.2058 0.8790
Volume 93.8 Å³ per formula unit, formation energy -1.04 eV per formula unit

Ba6N3Br2Cl
Space group C2/m (No. 12), 24 atoms in the conventional cell
Cell: a = 21.350 Å, b = 4.109 Å, c = 8.064 Å, β = 107.17 °
Ba ×4 at 0.5761 0.5000 0.6886
Ba ×4 at 0.7419 0.0000 0.6851
Ba ×4 at 0.9121 0.5000 0.6950
Br ×4 at 0.6670 0.0000 0.0006
N ×2 at 0.0000 0.5000 0.5000
N ×4 at 0.6653 0.5000 0.4971
Cl ×2 at 0.0000 0.0000 0.0000
Volume 337.9 Å³ per formula unit, formation energy -17.73 eV per formula unit

BeCl2
Space group I4_1/acd (No. 142), 96 atoms in the conventional cell, origin choice 2
Cell: a = 10.495 Å, c = 18.007 Å
Be ×32 at 0.5914 0.6249 0.3112
Cl ×16 at 0.2500 0.5563 0.5000
Cl ×16 at 0.5000 0.7500 0.0056
Cl ×32 at 0.5327 0.0284 0.1244
Volume 62.0 Å³ per formula unit, formation energy -5.19 eV per formula unit

W9Co3C4
Space group P6_3/mmc (No. 194), 32 atoms in the conventional cell
Cell: a = 7.863 Å, c = 7.567 Å
Co ×6 at 0.4486 0.8972 0.2500
W ×12 at 0.7913 0.5827 0.4360
W ×6 at 0.1078 0.2156 0.2500
C ×2 at 0.6667 0.3333 0.2500
C ×6 at 0.5000 0.0000 0.5000
Volume 202.6 Å³ per formula unit, formation energy 4.25 eV per formula unit

PuRu3B2
Space group P6/mmm (No. 191), 6 atoms in the conventional cell
Cell: a = 5.485 Å, c = 2.968 Å
Pu ×1 at 0.0000 0.0000 0.0000
B ×2 at 0.6667 0.3333 0.0000
Ru ×3 at 0.5000 0.0000 0.5000
Volume 77.3 Å³ per formula unit, formation energy -2.51 eV per formula unit

LiMg3O4
Space group Pm-3m (No. 221), 8 atoms in the conventional cell
Cell: a = 4.167 Å
Li ×1 at 0.0000 0.0000 0.0000
Mg ×3 at 0.0000 0.5000 0.5000
O ×3 at 0.5000 0.0000 0.0000
O ×1 at 0.5000 0.5000 0.5000
Volume 72.3 Å³ per formula unit, formation energy -20.52 eV per formula unit